## Crystal structures (computed, ±0.05 eV per atom)

Cs2K2Pd2N8O25
Space group C2/c (No. 15), 156 atoms in the conventional cell
Cell: a = 11.143 Å, b = 11.072 Å, c = 20.870 Å, β = 90.57 °
Cs ×8 at 0.0025 0.7486 0.4730
K ×8 at 0.2536 0.5054 0.7503
Pd ×8 at 0.0005 0.7499 0.6650
N ×8 at 0.0739 0.5124 0.6261
N ×8 at 0.4244 0.4852 0.6237
N ×8 at 0.7669 0.6748 0.6220
N ×8 at 0.2636 0.6759 0.3728
O ×8 at 0.0789 0.5891 0.6740
O ×8 at 0.0212 0.5400 0.5767
O ×8 at 0.1246 0.4154 0.6355
O ×8 at 0.9218 0.9110 0.6727
O ×8 at 0.9772 0.9565 0.5751
O ×8 at 0.3718 0.5817 0.6313
O ×8 at 0.8408 0.6703 0.6713
O ×8 at 0.7947 0.7313 0.5742
O ×8 at 0.6719 0.6200 0.6285
O ×8 at 0.7923 0.2265 0.4226
O ×8 at 0.1663 0.6269 0.3629
O ×8 at 0.8393 0.1717 0.3250
O ×4 at 0.0000 0.1109 0.7500
Volume 643.6 Å³ per formula unit, formation energy −24.09 eV per formula unit

---

Li9Co5Mn2O16
Space group Pm (No. 6), 32 atoms in the conventional cell
Cell: a = 5.685 Å, b = 2.802 Å, c = 16.252 Å, β = 90.58 °
Li ×1 at 0.7552 0.0000 0.1357
Li ×1 at 0.2502 0.0000 0.3783
Li ×1 at 0.7358 0.0000 0.6278
Li ×1 at 0.0019 0.5000 0.2551
Li ×1 at 0.4988 0.5000 0.5003
Li ×1 at 0.9936 0.5000 0.7426
Li ×1 at 0.2554 0.0000 0.8534
Li ×1 at 0.5044 0.5000 0.0001
Li ×1 at 0.4972 0.5000 0.7421
Mn ×1 at 0.0067 0.5000 0.0030
Mn ×1 at 0.7479 0.0000 0.8639
Co ×1 at 0.5020 0.5000 0.2547
Co ×1 at 0.9978 0.5000 0.4997
Co ×1 at 0.7497 0.0000 0.3773
Co ×1 at 0.2494 0.0000 0.6245
Co ×1 at 0.2523 0.0000 0.1329
O ×1 at 0.7747 0.0000 0.9942
O ×1 at 0.2747 0.0000 0.2495
O ×1 at 0.7698 0.0000 0.4944
O ×1 at 0.0225 0.5000 0.1330
O ×1 at 0.5206 0.5000 0.3722
O ×1 at 0.0179 0.5000 0.6163
O ×1 at 0.2441 0.0000 0.7340
O ×1 at 0.5237 0.5000 0.8736
O ×1 at 0.7298 0.0000 0.2599
O ×1 at 0.2255 0.0000 0.5045
O ×1 at 0.7452 0.0000 0.7557
O ×1 at 0.9785 0.5000 0.3819
O ×1 at 0.4710 0.5000 0.6203
O ×1 at 0.9823 0.5000 0.8706
O ×1 at 0.2391 0.0000 0.0124
O ×1 at 0.4823 0.5000 0.1365
Volume 258.9 Å³ per formula unit, formation energy −59.86 eV per formula unit

---

FeZnPb
Space group F-43m (No. 216), 12 atoms in the conventional cell
Cell: a = 6.322 Å
Zn ×4 at 0.0000 0.5000 0.5000
Fe ×4 at 0.5000 0.5000 0.5000
Pb ×4 at 0.2500 0.7500 0.7500
Volume 63.2 Å³ per formula unit, formation energy 1.92 eV per formula unit
Same arrangement of atoms: MgAuSn, YbPdSb, TaMnAs, ScRhTe

---

CsCuC2
Space group P4_2/mmc (No. 131), 8 atoms in the conventional cell
Cell: a = 4.966 Å, c = 8.897 Å
Cs ×2 at 0.0000 0.0000 0.2500
Cu ×2 at 0.5000 0.5000 0.0000
C ×4 at 0.8745 0.5000 0.0000
Volume 109.7 Å³ per formula unit, formation energy 0.78 eV per formula unit

---

Na2Zr2O5
Space group P4/mmm (No. 123), 9 atoms in the conventional cell
Cell: a = 3.978 Å, c = 8.041 Å
Na ×1 at 0.5000 0.5000 0.0000
Na ×1 at 0.5000 0.5000 0.5000
Zr ×2 at 0.0000 0.0000 0.2511
O ×4 at 0.0000 0.5000 0.1982
O ×1 at 0.0000 0.0000 0.5000
Volume 127.2 Å³ per formula unit, formation energy −26.54 eV per formula unit
Same arrangement of atoms: Na2Hf2O5, Al2Tc2O5

---

MgSn2P2O8
Space group P1 (No. 1), 52 atoms in the conventional cell
Cell: a = 5.171 Å, b = 9.444 Å, c = 16.581 Å, α = 89.07 °, β = 81.30 °, γ = 75.15 °
Mg ×1 at 0.3340 0.8731 0.8377
Mg ×1 at 0.0511 0.6482 0.6583
Mg ×1 at 0.9546 0.3450 0.3341
Mg ×1 at 0.6486 0.1303 0.1759
Sn ×1 at 0.1633 0.1566 0.0102
Sn ×1 at 0.3327 0.3500 0.4984
Sn ×1 at 0.7952 0.7962 0.0036
Sn ×1 at 0.4926 0.4331 0.9705
Sn ×1 at 0.6246 0.7506 0.4659
Sn ×1 at 0.7629 0.7108 0.2356
Sn ×1 at 0.2957 0.2466 0.7385
Sn ×1 at 0.8941 0.0824 0.5343
P ×1 at 0.0833 0.5935 0.8585
P ×1 at 0.6507 0.4408 0.6229
P ×1 at 0.9369 0.4006 0.1366
P ×1 at 0.2872 0.9247 0.1327
P ×1 at 0.4732 0.0897 0.3736
P ×1 at 0.5273 0.9144 0.6398
P ×1 at 0.3567 0.5567 0.3638
P ×1 at 0.7001 0.0702 0.8765
O ×1 at 0.7587 0.2992 0.1198
O ×1 at 0.5843 0.9366 0.9039
O ×1 at 0.8242 0.8303 0.6272
O ×1 at 0.7140 0.3196 0.5521
O ×1 at 0.1787 0.3612 0.0621
O ×1 at 0.5754 0.3670 0.7024
O ×1 at 0.5688 0.1891 0.9462
O ×1 at 0.9816 0.9736 0.1477
O ×1 at 0.3007 0.6829 0.4264
O ×1 at 0.4121 0.5575 0.5990
O ×1 at 0.8051 0.5641 0.1299
O ×1 at 0.6127 0.1326 0.2935
O ×1 at 0.3940 0.0660 0.1088
O ×1 at 0.8958 0.4963 0.6249
O ×1 at 0.2466 0.6978 0.8802
O ×1 at 0.2387 0.4351 0.8792
O ×1 at 0.0337 0.6020 0.7718
O ×1 at 0.3821 0.8196 0.0577
O ×1 at 0.5260 0.0820 0.6298
O ×1 at 0.3738 0.8916 0.7217
O ×1 at 0.1030 0.5045 0.3644
O ×1 at 0.3894 0.8763 0.5698
O ×1 at 0.0030 0.0285 0.8708
O ×1 at 0.4170 0.8635 0.2059
O ×1 at 0.5737 0.4250 0.3948
O ×1 at 0.1753 0.1809 0.3891
O ×1 at 0.0414 0.3621 0.2166
O ×1 at 0.6005 0.1386 0.4465
O ×1 at 0.8111 0.6318 0.9184
O ×1 at 0.6060 0.1218 0.7967
O ×1 at 0.4808 0.5913 0.2795
O ×1 at 0.4995 0.9265 0.3816
Volume 193.4 Å³ per formula unit, formation energy −30.22 eV per formula unit


## Crystal structures (±1.2 kcal/mol per atom)

### ZnWO4
Space group C2/c (No. 15), 24 atoms in the conventional cell
Cell: a = 6.418 Å, b = 12.613 Å, c = 4.767 Å, β = 131.43 °
Zn ×4 at 0.0000 0.6132 0.2500; neighbours 4 O at 1.97–1.99 Å
W ×4 at 0.5000 0.5892 0.2500; neighbours 6 O at 1.77–2.20 Å
O ×8 at 0.2292 0.8256 0.7728; neighbours 1 W at 1.77 Å, 1 Zn at 1.97 Å
O ×8 at 0.2764 0.5437 0.7454; neighbours 2 W at 1.90–2.20 Å, 1 Zn at 1.99 Å
Volume 72.3 Å³ per formula unit, formation energy -289 kcal/mol

### Hf2N2O
Space group P1 (No. 1), 40 atoms in the conventional cell
Cell: a = 8.721 Å, b = 8.727 Å, c = 8.732 Å, α = 106.49 °, β = 106.77 °, γ = 114.79 °
Hf ×1 at 0.5112 0.8023 0.2530; neighbours 5 N at 2.15–2.27 Å, 2 O at 2.16–2.79 Å
Hf ×1 at 0.9579 0.9500 0.4392; neighbours 2 O at 2.05–2.21 Å, 4 N at 2.05–2.23 Å
Hf ×1 at 0.7265 0.2668 0.5024; neighbours 5 N at 2.05–2.26 Å, 1 O at 2.07 Å
Hf ×1 at 0.7106 0.7157 0.0036; neighbours 5 N at 2.10–2.25 Å, 1 O at 2.15 Å
Hf ×1 at 0.7258 0.4720 0.2242; neighbours 5 N at 2.05–2.20 Å
Hf ×1 at 0.7447 0.0025 0.7165; neighbours 4 O at 2.15–2.34 Å, 3 N at 2.15–2.21 Å
Hf ×1 at 0.4131 0.9573 0.9628; neighbours 5 N at 2.11–2.22 Å, 1 O at 2.17 Å
Hf ×1 at 0.5012 0.5071 0.5390; neighbours 4 N at 2.10–2.25 Å, 2 O at 2.25–2.39 Å
Hf ×1 at 0.9994 0.4563 0.0402; neighbours 3 N at 2.09–2.15 Å, 3 O at 2.10–2.19 Å
Hf ×1 at 0.0403 0.2494 0.2881; neighbours 4 N at 2.10–2.30 Å, 1 O at 2.17 Å
Hf ×1 at 0.9726 0.7603 0.7311; neighbours 2 O at 2.03–2.14 Å, 3 N at 2.03–2.12 Å
Hf ×1 at 0.2520 0.5037 0.7636; neighbours 4 N at 2.04–2.39 Å, 1 O at 2.12 Å
Hf ×1 at 0.2545 0.0073 0.2685; neighbours 3 O at 2.08–2.41 Å, 4 N at 2.10–2.34 Å
Hf ×1 at 0.2205 0.2086 0.0087; neighbours 3 N at 2.04–2.17 Å, 3 O at 2.14–2.27 Å
Hf ×1 at 0.2547 0.7207 0.5000; neighbours 3 O at 2.09–2.45 Å, 3 N at 2.11–2.21 Å
Hf ×1 at 0.5522 0.2678 0.7894; neighbours 3 O at 2.10–2.95 Å, 4 N at 2.11–2.19 Å
N ×1 at 0.9659 0.2210 0.5145; neighbours 1 N at 1.59 Å, 4 Hf at 2.23–2.39 Å
N ×1 at 0.1759 0.6964 0.7107; neighbours 4 Hf at 2.11–2.21 Å
N ×1 at 0.4938 0.7666 0.9929; neighbours 4 Hf at 2.10–2.15 Å
N ×1 at 0.6989 0.6991 0.2527; neighbours 4 Hf at 2.05–2.25 Å
N ×1 at 0.4705 0.2419 0.0002; neighbours 4 Hf at 2.08–2.22 Å
N ×1 at 0.5203 0.0539 0.2459; neighbours 4 Hf at 2.05–2.26 Å
N ×1 at 0.4570 0.4521 0.7537; neighbours 4 Hf at 2.04–2.25 Å
N ×1 at 0.7830 0.0423 0.4887; neighbours 1 N at 1.59 Å, 4 Hf at 2.09–2.21 Å
N ×1 at 0.9804 0.4609 0.2816; neighbours 4 Hf at 2.13–2.21 Å
N ×1 at 0.1691 0.9377 0.9949; neighbours 4 Hf at 2.03–2.17 Å
N ×1 at 0.5001 0.7404 0.4868; neighbours 4 Hf at 2.11–2.27 Å
N ×1 at 0.7923 0.5227 0.0151; neighbours 4 Hf at 2.09–2.17 Å
N ×1 at 0.7961 0.2795 0.7620; neighbours 4 Hf at 2.13–2.17 Å
N ×1 at 0.2920 0.2914 0.2755; neighbours 4 Hf at 2.04–2.34 Å
N ×1 at 0.7425 0.5110 0.4901; neighbours 4 Hf at 2.11–2.25 Å
N ×1 at 0.9777 0.9710 0.2171; neighbours 4 Hf at 2.05–2.19 Å
O ×1 at 0.0125 0.0014 0.7183; neighbours 4 Hf at 2.03–2.34 Å
O ×1 at 0.7546 0.7704 0.7902; neighbours 4 Hf at 2.14–2.32 Å
O ×1 at 0.2322 0.7383 0.2205; neighbours 4 Hf at 2.10–2.45 Å
O ×1 at 0.4813 0.2209 0.5219; neighbours 4 Hf at 2.07–2.39 Å
O ×1 at 0.2164 0.4390 0.9717; neighbours 4 Hf at 2.12–2.79 Å
O ×1 at 0.9482 0.1784 0.0051; neighbours 4 Hf at 2.17–2.27 Å
O ×1 at 0.5151 0.9936 0.7683; neighbours 4 Hf at 2.15–2.35 Å
O ×1 at 0.1867 0.9225 0.4912; neighbours 4 Hf at 2.05–2.95 Å
Volume 63.9 Å³ per formula unit, formation energy -254 kcal/mol

### Nb6Ni7
Space group R-3m (No. 166), 39 atoms in the conventional cell
Cell: a = 4.853 Å, c = 26.272 Å
Nb ×6 at 0.0000 0.0000 0.8312; neighbours 6 Ni at 2.72–2.82 Å, 9 Nb at 2.80–3.10 Å
Nb ×6 at 0.6667 0.3333 0.9882; neighbours 12 Ni at 2.69–2.95 Å, 4 Nb at 2.79–2.87 Å
Nb ×6 at 0.6667 0.3333 0.8820; neighbours 8 Nb at 2.56–3.10 Å, 6 Ni at 2.67 Å
Ni ×3 at 0.3333 0.6667 0.6667; neighbours 6 Ni at 2.44 Å, 6 Nb at 2.82 Å
Ni ×18 at 0.1667 0.8333 0.7425; neighbours 5 Ni at 2.43 Å, 7 Nb at 2.67–2.95 Å
Volume 178.6 Å³ per formula unit, formation energy -67 kcal/mol

### FeCoAl2
Space group P4/mmm (No. 123), 4 atoms in the conventional cell
Cell: a = 2.853 Å, c = 5.755 Å
Al ×2 at 0.0000 0.0000 0.7506; neighbours 4 Co at 2.48 Å, 4 Fe at 2.48 Å, 6 Al at 2.85–2.88 Å
Fe ×1 at 0.5000 0.5000 0.5000; neighbours 8 Al at 2.48 Å, 4 Fe at 2.85 Å, 2 Co at 2.88 Å
Co ×1 at 0.5000 0.5000 0.0000; neighbours 8 Al at 2.48 Å, 4 Co at 2.85 Å, 2 Fe at 2.88 Å
Volume 46.8 Å³ per formula unit, formation energy -38 kcal/mol